Relaxed crystal structure (calculated, from a machine-learned potential, ±0.05 eV/atom)

### NiFe3Mo6N2
Space group P2_1 (No. 4), 24 atoms in the conventional cell
Cell: a = 6.658 Å, b = 6.659 Å, c = 6.662 Å, β = 90.34 °
Fe ×2 at 0.1798 0.1812 0.0691
Fe ×2 at 0.0704 0.9297 0.8216
Fe ×2 at 0.5726 0.5720 0.6817
Ni ×2 at 0.6839 0.3176 0.4337
Mo ×2 at 0.5479 0.3760 0.0466
Mo ×2 at 0.0471 0.1239 0.4542
Mo ×2 at 0.1226 0.7942 0.2031
Mo ×2 at 0.6247 0.7019 0.2989
Mo ×2 at 0.7018 0.9535 0.6245
Mo ×2 at 0.7940 0.0487 0.1278
N ×2 at 0.3746 0.6259 0.1257
N ×2 at 0.8746 0.8754 0.3762
Volume 147.7 Å³ per formula unit, formation energy -0.175 eV/atom